# Crystal structures of Sr4MgCu2Mn2S2O6 (computed, ±7 meV/atom)

a) P-4m2, 256.1 Å³ per formula unit, relative energy 25 meV/atom
   Sr: 4 to 9 O at 2.46–3.09 Å, 0 to 4 S at 3.16 Å
   Mg: 4 O at 2.15 Å
   Mn: 5 O at 2.01–2.59 Å
   Cu: 4 S at 2.43 Å
   S: 4 Cu at 2.43 Å, 4 Sr at 3.16 Å
   O: 1 to 2 Mn at 2.01–2.59 Å, 4 to 5 Sr at 2.46–3.09 Å, 0 to 2 Mg at 2.15 Å
b) Pmm2, 285.3 Å³ per formula unit, relative energy 0 meV/atom
   Sr: 4 to 9 O at 2.33–3.06 Å, 0 to 4 S at 3.14 Å
   Mg: 1 O at 1.83 Å, 2 S at 2.41 Å
   Mn: 3 to 5 O at 1.93–2.05 Å
   Cu: 4 S at 2.31–2.52 Å
   S: 0 to 2 Mg at 2.41 Å, 4 Cu at 2.31–2.52 Å, 0 to 4 Sr at 3.14 Å
   O: 0 to 1 Mg at 1.83 Å, 2 to 5 Sr at 2.33–3.06 Å, 0 to 2 Mn at 1.93–2.05 Å
c) P4mm, 279.1 Å³ per formula unit, relative energy 42 meV/atom
   Sr: 4 to 9 O at 2.39–2.90 Å, 0 to 4 S at 3.14 Å
   Mg: 4 S at 2.85 Å
   Mn: 5 O at 1.95–2.02 Å
   Cu: 4 S at 2.39–2.46 Å
   S: 4 Cu at 2.39–2.46 Å, 0 to 4 Mg at 2.85 Å, 0 to 4 Sr at 3.14 Å
   O: 1 to 2 Mn at 1.95–2.02 Å, 4 to 5 Sr at 2.39–2.90 Å

# Crystal structures of Sr4MgFe2Cl2O6

1) Cm, 237.9 Å³ per formula unit, energy above the lowest 79 meV/atom; a = 31.411 Å, b = 3.907 Å, c = 3.889 Å, β = 94.6 °
   Sr: 4 to 9 O at 2.32–3.05 Å, 0 to 5 Cl at 2.94–3.37 Å
   Mg: 4 O at 1.98–2.01 Å, 1 Cl at 2.95 Å
   Fe: 4 to 5 O at 1.88–2.22 Å
   Cl: 5 Sr at 2.94–3.37 Å, 0 to 1 Mg at 2.95 Å
   O: 0 to 2 Mg at 1.98–2.01 Å, 1 to 2 Fe at 1.88–2.22 Å, 2 to 5 Sr at 2.32–3.05 Å
2) I4/mmm, 233.5 Å³ per formula unit, energy above the lowest 0 meV/atom; a = 4.007 Å, c = 29.085 Å
   Sr: 4 to 8 O at 2.59–2.70 Å, 0 to 5 Cl at 3.07–3.19 Å
   Mg: 4 O at 2.00 Å
   Fe: 4 O at 2.00 Å, 1 Cl at 2.89 Å
   Cl: 1 Fe at 2.89 Å, 5 Sr at 3.07–3.19 Å
   O: 0 to 2 Fe at 2.00 Å, 4 Sr at 2.59–2.70 Å, 0 to 2 Mg at 2.00 Å